# Relaxed crystal structure (calculated, ±0.7 kcal/mol per atom)

CaEuTiNbO6
Space group F-43m (No. 216), 40 atoms in the conventional cell
Cell: a = 7.869 Å
Ca ×4 at 0.5000 0.0000 0.0000
Eu ×4 at 0.0000 0.0000 0.0000
Ti ×4 at 0.2500 0.7500 0.7500
Nb ×4 at 0.2500 0.2500 0.7500
O ×24 at 0.0016 0.2500 0.2500
Volume 121.8 Å³ per formula unit, formation energy -747 kcal/mol
Same arrangement of atoms: CaMgEuNbO6, NaSmMnWO6, SrCeEuCrO6, KSrPrNbO6

# Relaxed crystal structures

Bi2O3
Space group Pccn (No. 56), 20 atoms in the conventional cell
Cell: a = 4.923 Å, b = 12.670 Å, c = 5.545 Å
Bi ×8 at 0.9659 0.6268 0.8173; neighbours 5 O at 2.08–2.55 Å
O ×8 at 0.3800 0.0591 0.8323; neighbours 3 Bi at 2.08–2.48 Å
O ×4 at 0.2500 0.2500 0.9928; neighbours 4 Bi at 2.16–2.55 Å
Volume 86.5 Å³ per formula unit, formation energy -136 kcal/mol

MgNi8Ti8O24
Space group P1 (No. 1), 41 atoms in the conventional cell
Cell: a = 5.524 Å, b = 8.965 Å, c = 8.978 Å, α = 68.63 °, β = 84.81 °, γ = 85.02 °
Mg ×1 at 0.3993 0.5992 0.5989; neighbours 6 O at 1.91–2.27 Å
Ti ×1 at 0.3436 0.8370 0.8241; neighbours 6 O at 1.91–2.07 Å, 1 Ni at 2.65 Å
Ti ×1 at 0.2238 0.4214 0.9292; neighbours 6 O at 1.76–2.13 Å, 1 Ti at 2.90 Å
Ti ×1 at 0.2074 0.9369 0.4112; neighbours 6 O at 1.83–2.14 Å
Ti ×1 at 0.6642 0.4182 0.4169; neighbours 6 O at 1.96–2.05 Å, 2 Ti at 2.46–2.89 Å, 1 Ni at 2.65 Å
Ti ×1 at 0.0122 0.5078 0.5088; neighbours 6 O at 1.94–2.11 Å, 1 Ti at 2.46 Å
Ti ×1 at 0.8044 0.0775 0.5731; neighbours 6 O at 1.85–2.15 Å
Ti ×1 at 0.7919 0.5816 0.0807; neighbours 6 O at 1.87–2.22 Å, 1 Ti at 2.89 Å
Ti ×1 at 0.3197 0.0765 0.0643; neighbours 6 O at 1.87–2.12 Å, 1 Ti at 2.90 Å
Ni ×1 at 0.7254 0.9297 0.9369; neighbours 6 O at 1.95–2.20 Å
Ni ×1 at 0.8056 0.8310 0.3239; neighbours 6 O at 2.00–2.21 Å
Ni ×1 at 0.8050 0.3279 0.8408; neighbours 6 O at 1.96–2.16 Å
Ni ×1 at 0.9587 0.7416 0.7354; neighbours 6 O at 2.00–2.18 Å, 1 Ti at 2.65 Å
Ni ×1 at 0.2900 0.3202 0.3199; neighbours 6 O at 1.96–2.20 Å, 1 Ti at 2.65 Å
Ni ×1 at 0.2073 0.1721 0.6783; neighbours 6 O at 2.04–2.16 Å
Ni ×1 at 0.1996 0.6820 0.1743; neighbours 6 O at 2.00–2.23 Å
Ni ×1 at 0.7131 0.1774 0.1748; neighbours 6 O at 2.01–2.18 Å
O ×1 at 0.3101 0.8022 0.6296; neighbours 2 Ti at 1.91–2.00 Å, 1 Mg at 1.95 Å, 1 Ni at 2.11 Å
O ×1 at 0.1544 0.6354 0.9509; neighbours 3 Ti at 2.00–2.22 Å, 2 Ni at 2.16–2.23 Å
O ×1 at 0.0171 0.9602 0.7776; neighbours 3 Ni at 2.02–2.18 Å, 2 Ti at 2.03–2.15 Å
O ×1 at 0.0308 0.5252 0.7165; neighbours 2 Ti at 1.94–2.13 Å, 2 Ni at 2.01–2.15 Å, 1 Mg at 2.24 Å
O ×1 at 0.8489 0.8936 0.5238; neighbours 2 Ti at 1.85–2.14 Å, 2 Ni at 2.00–2.10 Å
O ×1 at 0.8527 0.2894 0.6153; neighbours 3 Ti at 2.05–2.11 Å, 2 Ni at 2.16 Å
O ×1 at 0.8559 0.7685 0.1310; neighbours 1 Ti at 1.95 Å, 3 Ni at 1.96–2.00 Å
O ×1 at 0.6572 0.7205 0.8828; neighbours 2 Ti at 1.93–1.95 Å, 2 Ni at 2.01–2.17 Å
O ×1 at 0.6497 0.1266 0.9819; neighbours 1 Ti at 1.93 Å, 3 Ni at 1.95–2.01 Å
O ×1 at 0.6903 0.6137 0.4626; neighbours 1 Mg at 1.91 Å, 2 Ti at 1.95 Å, 1 Ni at 2.01 Å
O ×1 at 0.4969 0.4581 0.8073; neighbours 1 Ti at 1.76 Å, 1 Mg at 1.93 Å, 1 Ni at 1.96 Å
O ×1 at 0.4899 0.9708 0.2836; neighbours 2 Ti at 1.83–2.12 Å, 2 Ni at 2.04–2.18 Å
O ×1 at 0.5208 0.0304 0.7192; neighbours 2 Ti at 1.92–1.95 Å, 2 Ni at 2.04–2.20 Å
O ×1 at 0.5044 0.5271 0.2104; neighbours 2 Ti at 1.87–2.00 Å, 2 Ni at 2.06–2.16 Å
O ×1 at 0.3346 0.3890 0.5262; neighbours 2 Ti at 1.98 Å, 2 Ni at 2.07–2.19 Å, 1 Mg at 2.27 Å
O ×1 at 0.3466 0.8833 0.0236; neighbours 2 Ti at 1.89–1.98 Å, 2 Ni at 2.01–2.19 Å
O ×1 at 0.3466 0.2787 0.1191; neighbours 2 Ti at 1.86–2.06 Å, 2 Ni at 1.96–2.17 Å
O ×1 at 0.1603 0.2181 0.8875; neighbours 2 Ti at 1.87–2.05 Å, 2 Ni at 2.06–2.12 Å
O ×1 at 0.1670 0.7133 0.3951; neighbours 2 Ti at 1.98–2.09 Å, 2 Ni at 2.09–2.21 Å, 1 Mg at 2.21 Å
O ×1 at 0.1496 0.1200 0.4724; neighbours 2 Ti at 1.91–2.04 Å, 2 Ni at 1.99–2.12 Å
O ×1 at 0.9891 0.4737 0.2903; neighbours 3 Ti at 2.03–2.13 Å, 2 Ni at 2.04–2.16 Å
O ×1 at 0.0295 0.0286 0.2204; neighbours 2 Ti at 1.93–2.00 Å, 2 Ni at 2.08–2.12 Å
O ×1 at 0.8653 0.3906 0.0372; neighbours 2 Ti at 1.89–2.12 Å, 2 Ni at 2.06–2.10 Å
O ×1 at 0.6560 0.2117 0.3868; neighbours 2 Ti at 1.88–1.97 Å, 2 Ni at 2.03–2.20 Å
Volume 411.7 Å³ per formula unit, formation energy -2285 kcal/mol

Li9Co5Mn2O16
Space group P2 (No. 3), 32 atoms in the conventional cell
Cell: a = 4.853 Å, b = 11.234 Å, c = 4.944 Å, β = 108.96 °
Li ×1 at 0.0000 0.8781 0.5000; neighbours 6 O at 1.97–2.15 Å
Li ×1 at 0.5000 0.7623 0.5000; neighbours 6 O at 2.02–2.19 Å
Li ×1 at 0.0000 0.6273 0.5000; neighbours 6 O at 1.97–2.11 Å
Li ×1 at 0.5000 0.4969 0.5000; neighbours 6 O at 2.07–2.10 Å
Li ×1 at 0.0000 0.3722 0.5000; neighbours 6 O at 2.06–2.10 Å
Li ×1 at 0.5000 0.2457 0.5000; neighbours 6 O at 2.05–2.13 Å
Li ×1 at 0.0000 0.1224 0.5000; neighbours 6 O at 1.97–2.12 Å
Li ×1 at 0.5000 0.9954 0.5000; neighbours 6 O at 2.06–2.12 Å
Li ×1 at 0.5000 0.8777 0.0000; neighbours 6 O at 2.00–2.04 Å
Mn ×1 at 0.0000 0.9968 0.0000; neighbours 6 O at 1.87–1.95 Å
Mn ×1 at 0.5000 0.6291 0.0000; neighbours 6 O at 1.84–1.97 Å
Co ×1 at 0.0000 0.7510 0.0000; neighbours 6 O at 1.90–1.94 Å
Co ×1 at 0.0000 0.4991 0.0000; neighbours 6 O at 1.91–1.92 Å
Co ×1 at 0.5000 0.3741 0.0000; neighbours 6 O at 1.90–1.92 Å
Co ×1 at 0.0000 0.2498 0.0000; neighbours 6 O at 1.91 Å
Co ×1 at 0.5000 0.1244 0.0000; neighbours 6 O at 1.89–1.93 Å
O ×2 at 0.2474 0.0076 0.7737; neighbours 1 Mn at 1.89 Å, 1 Co at 1.89 Å, 4 Li at 1.97–2.11 Å
O ×2 at 0.7785 0.8761 0.7704; neighbours 1 Mn at 1.87 Å, 1 Co at 1.90 Å, 4 Li at 1.97–2.06 Å
O ×2 at 0.2545 0.7409 0.7730; neighbours 1 Mn at 1.84 Å, 1 Co at 1.92 Å, 4 Li at 1.97–2.15 Å
O ×2 at 0.7577 0.6239 0.7802; neighbours 1 Mn at 1.91 Å, 2 Co at 1.92–1.94 Å, 3 Li at 2.09–2.19 Å
O ×2 at 0.2600 0.4989 0.7791; neighbours 2 Co at 1.92 Å, 1 Mn at 1.97 Å, 3 Li at 2.08–2.11 Å
O ×2 at 0.7615 0.3750 0.7827; neighbours 3 Co at 1.91 Å, 3 Li at 2.07–2.13 Å
O ×2 at 0.2604 0.2512 0.7817; neighbours 3 Co at 1.90–1.93 Å, 3 Li at 2.06–2.12 Å
O ×2 at 0.7588 0.1255 0.7800; neighbours 2 Co at 1.91 Å, 1 Mn at 1.95 Å, 3 Li at 2.05–2.12 Å
Volume 255.0 Å³ per formula unit, formation energy -1416 kcal/mol